# Relaxed crystal structure (calculated, machine-learned potential, ±5 kJ/mol per atom)

SnSiN2
Space group Ima2 (No. 46), 16 atoms in the conventional cell
Cell: a = 5.465 Å, b = 7.457 Å, c = 4.881 Å
Si ×4 at 0.7500 0.8700 0.7510
Sn ×4 at 0.7500 0.3799 0.6988
N ×4 at 0.7500 0.8427 0.4021
N ×4 at 0.5000 0.0000 0.8781
Volume 49.7 Å³ per formula unit, formation energy -205 kJ/mol

* * *

# Relaxed crystal structure (±0.6 kJ/mol per atom)

### Pa
Space group P6_3/mmc (No. 194), 2 atoms in the conventional cell
Cell: a = 3.195 Å, c = 5.738 Å
Pa ×2 at 0.3333 0.6667 0.2500; neighbours 18 Pa at 3.19–4.67 Å
Volume 25.4 Å³ per formula unit, formation energy 4 kJ/mol